Crystal structures (calculated, machine-learned potential, ±0.07 eV per atom)

### Sr3Re3N5
Space group P-1 (No. 2), 22 atoms in the conventional cell
Cell: a = 5.998 Å, b = 6.998 Å, c = 9.088 Å, α = 106.84 °, β = 103.81 °, γ = 95.17 °
Sr ×2 at 0.8093 0.4323 0.6167; neighbours 6 N at 2.54–3.10 Å
Sr ×2 at 0.6430 0.8685 0.8834; neighbours 6 N at 2.51–3.28 Å
Sr ×2 at 0.6627 0.6521 0.2038; neighbours 6 N at 2.50–3.19 Å
Re ×2 at 0.8955 0.3181 0.9697; neighbours 4 N at 1.90–2.11 Å, 1 Re at 2.58 Å
Re ×2 at 0.6830 0.9330 0.5638; neighbours 4 N at 2.00–2.08 Å, 2 Re at 2.61 Å
Re ×2 at 0.1058 0.8889 0.6927; neighbours 4 N at 1.92–2.10 Å, 1 Re at 2.61 Å
N ×2 at 0.9118 0.1078 0.7821; neighbours 3 Re at 1.93–2.10 Å, 3 Sr at 2.71–3.10 Å
N ×2 at 0.8716 0.7214 0.4922; neighbours 2 Re at 1.98–2.00 Å, 3 Sr at 2.50–2.63 Å
N ×2 at 0.7527 0.5438 0.9193; neighbours 2 Re at 1.98–2.11 Å, 4 Sr at 2.51–2.75 Å
N ×2 at 0.3778 0.9422 0.6213; neighbours 3 Re at 1.94–2.08 Å, 3 Sr at 2.74–2.89 Å
N ×2 at 0.1627 0.7744 0.8634; neighbours 2 Re at 1.90 Å, 5 Sr at 2.79–3.28 Å
Volume 174.6 Å³ per formula unit, formation energy -2.49 eV per formula unit

---

### ZnS
Space group P1 (No. 1), 100 atoms in the conventional cell
Cell: a = 12.392 Å, b = 12.747 Å, c = 13.855 Å, α = 96.79 °, β = 90.50 °, γ = 94.28 °
Zn: neighbours 2 to 4 S at 2.20–2.81 Å, 0 to 1 Zn at 2.39–2.49 Å
S: neighbours 1 to 5 Zn at 2.20–2.81 Å, 0 to 2 S at 2.05–2.11 Å
Volume 43.3 Å³ per formula unit, formation energy -1.05 eV per formula unit

---

### NaMg6Ga
Space group Amm2 (No. 38), 16 atoms in the conventional cell
Cell: a = 5.087 Å, b = 6.395 Å, c = 11.037 Å
Na ×2 at 0.5000 0.5000 0.3308; neighbours 10 Mg at 3.13–3.25 Å, 2 Ga at 3.15 Å
Mg ×4 at 0.5000 0.2556 0.0848; neighbours 2 Ga at 3.11 Å, 8 Mg at 3.13–3.27 Å, 2 Na at 3.13–3.25 Å
Mg ×2 at 0.5000 0.5000 0.8347; neighbours 10 Mg at 3.13–3.21 Å, 2 Na at 3.20 Å
Mg ×4 at 0.0000 0.2543 0.9176; neighbours 8 Mg at 3.13–3.25 Å, 2 Ga at 3.13–3.25 Å, 2 Na at 3.17 Å
Mg ×2 at 0.0000 0.5000 0.6673; neighbours 10 Mg at 3.14–3.20 Å, 2 Ga at 3.20 Å
Ga ×2 at 0.0000 0.5000 0.1628; neighbours 10 Mg at 3.11–3.25 Å, 2 Na at 3.15 Å
Volume 179.5 Å³ per formula unit, formation energy 0.17 eV per formula unit

---

### AgH36N11S8O18
Space group I-42d (No. 122), 296 atoms in the conventional cell
Cell: a = 13.358 Å, c = 15.816 Å
Ag ×4 at 0.0000 0.0000 0.5000; neighbours 4 S at 2.58 Å
H ×16 at 0.4366 0.4965 0.5368; neighbours 1 N at 1.03 Å
H ×16 at 0.9951 0.9372 0.7318; neighbours 1 N at 1.02 Å
H ×16 at 0.4366 0.5022 0.3052; neighbours 1 N at 1.03 Å
H ×16 at 0.0088 0.7440 0.5712; neighbours 1 N at 1.03 Å
H ×16 at 0.0970 0.8123 0.6208; neighbours 1 N at 1.03 Å
H ×16 at 0.2235 0.2359 0.5317; neighbours 1 N at 1.03 Å
H ×16 at 0.2070 0.3257 0.4602; neighbours 1 N at 1.02 Å
H ×16 at 0.2851 0.3458 0.5399; neighbours 1 N at 1.03 Å
H ×16 at 0.3165 0.2629 0.4642; neighbours 1 N at 1.03 Å
S ×16 at 0.1356 0.0927 0.5860; neighbours 1 S at 2.02 Å, 1 Ag at 2.58 Å
S ×16 at 0.2404 0.9875 0.6088; neighbours 3 O at 1.47 Å, 1 S at 2.02 Å
N ×4 at 0.5000 0.5000 0.5000; neighbours 4 H at 1.03 Å
N ×8 at 0.5000 0.5000 0.2680; neighbours 4 H at 1.02 Å
N ×8 at 0.0519 0.7500 0.6250; neighbours 4 H at 1.03 Å
N ×16 at 0.2584 0.2922 0.4990; neighbours 4 H at 1.02 Å
N ×8 at 0.5025 0.2500 0.6250; neighbours 3 O at 1.23–1.26 Å
O ×16 at 0.5514 0.1699 0.6149; neighbours 1 N at 1.26 Å
O ×8 at 0.4104 0.2500 0.6250; neighbours 1 N at 1.23 Å
O ×16 at 0.1917 0.9006 0.6489; neighbours 1 S at 1.47 Å
O ×16 at 0.3148 0.0311 0.6664; neighbours 1 S at 1.47 Å
O ×16 at 0.2872 0.9580 0.5288; neighbours 1 S at 1.47 Å
Volume 705.5 Å³ per formula unit, formation energy -51.12 eV per formula unit

---

### U2Fe3Si5
Space group C2/c (No. 15), 40 atoms in the conventional cell
Cell: a = 10.774 Å, b = 11.414 Å, c = 5.485 Å, β = 119.33 °
U ×8 at 0.2690 0.8634 0.2685; neighbours 10 Si at 2.84–3.14 Å, 7 Fe at 2.86–3.43 Å, 4 U at 3.79–4.15 Å
Fe ×8 at 0.5999 0.1434 0.1351; neighbours 5 Si at 2.26–2.38 Å, 5 U at 2.86–3.43 Å, 1 Fe at 2.98 Å
Fe ×4 at 0.5000 0.4985 0.2500; neighbours 6 Si at 2.32–2.57 Å, 2 Fe at 2.74 Å, 4 U at 3.24–3.30 Å
Si ×8 at 0.8357 0.0973 0.3317; neighbours 3 Fe at 2.28–2.37 Å, 2 Si at 2.45–2.49 Å, 4 U at 2.84–3.10 Å
Si ×4 at 0.5000 0.2920 0.2500; neighbours 3 Fe at 2.26–2.36 Å, 2 Si at 2.45 Å, 4 U at 2.96–3.14 Å
Si ×4 at 0.5000 0.9876 0.2500; neighbours 4 Fe at 2.32–2.37 Å, 4 U at 2.91–3.10 Å
Si ×4 at 0.5000 0.7241 0.2500; neighbours 3 Fe at 2.38–2.57 Å, 2 Si at 2.49 Å, 4 U at 3.00–3.07 Å
Volume 147.0 Å³ per formula unit, formation energy -5.38 eV per formula unit

---

### Zn4MnO5
Space group P3m1 (No. 156), 20 atoms in the conventional cell
Cell: a = 3.264 Å, c = 26.224 Å
Mn ×1 at 0.6667 0.3333 0.9031; neighbours 4 O at 2.02–2.06 Å
Mn ×1 at 0.6667 0.3333 0.6978; neighbours 4 O at 2.02–2.07 Å
Zn ×1 at 0.6667 0.3333 0.4967; neighbours 4 O at 1.98 Å
Zn ×1 at 0.6667 0.3333 0.3003; neighbours 4 O at 1.98 Å
Zn ×1 at 0.6667 0.3333 0.1037; neighbours 4 O at 1.98 Å
Zn ×1 at 0.0000 0.0000 0.8002; neighbours 4 O at 1.97 Å
Zn ×1 at 0.0000 0.0000 0.5948; neighbours 4 O at 1.97 Å
Zn ×1 at 0.0000 0.0000 0.3985; neighbours 4 O at 1.98 Å
Zn ×1 at 0.0000 0.0000 0.2020; neighbours 4 O at 1.98 Å
Zn ×1 at 0.0000 0.0000 0.0055; neighbours 4 O at 1.97 Å
O ×1 at 0.6667 0.3333 0.9818; neighbours 3 Zn at 1.98 Å, 1 Mn at 2.06 Å
O ×1 at 0.6667 0.3333 0.7766; neighbours 3 Zn at 1.98 Å, 1 Mn at 2.07 Å
O ×1 at 0.6667 0.3333 0.5722; neighbours 4 Zn at 1.97 Å
O ×1 at 0.6667 0.3333 0.3757; neighbours 4 Zn at 1.98 Å
O ×1 at 0.6667 0.3333 0.1791; neighbours 4 Zn at 1.98 Å
O ×1 at 0.0000 0.0000 0.8755; neighbours 1 Zn at 1.97 Å, 3 Mn at 2.02 Å
O ×1 at 0.0000 0.0000 0.6704; neighbours 1 Zn at 1.98 Å, 3 Mn at 2.02 Å
O ×1 at 0.0000 0.0000 0.4739; neighbours 4 Zn at 1.98 Å
O ×1 at 0.0000 0.0000 0.2774; neighbours 4 Zn at 1.98 Å
O ×1 at 0.0000 0.0000 0.0807; neighbours 4 Zn at 1.97 Å
Volume 121.0 Å³ per formula unit, formation energy -18.56 eV per formula unit